# Relaxed crystal structures (computed, from a machine-learned potential, ±1.2 kcal/mol per atom)

### Zn2HPO5
Space group Pnnm (No. 58), 36 atoms in the conventional cell
Cell: a = 8.016 Å, b = 8.289 Å, c = 5.945 Å
Zn ×4 at 0.5000 0.5000 0.7531; neighbours 6 O at 2.02–2.25 Å
Zn ×4 at 0.6371 0.8635 0.0000; neighbours 5 O at 1.99–2.05 Å
P ×4 at 0.7505 0.7411 0.5000; neighbours 4 O at 1.54 Å
H ×4 at 0.7270 0.5807 0.0000; neighbours 1 O at 0.96 Å
O ×4 at 0.6157 0.6246 0.0000; neighbours 1 H at 0.96 Å, 3 Zn at 1.99–2.02 Å
O ×8 at 0.2315 0.1508 0.7089; neighbours 1 P at 1.54 Å, 2 Zn at 2.03–2.25 Å
O ×4 at 0.6128 0.1103 0.0000; neighbours 1 P at 1.54 Å, 2 Zn at 2.01–2.05 Å
O ×4 at 0.9175 0.1495 0.0000; neighbours 1 P at 1.55 Å, 2 Zn at 2.06 Å
Volume 98.8 Å³ per formula unit, formation energy -431 kcal/mol

### SrCaSmNbO6
Space group P1 (No. 1), 40 atoms in the conventional cell
Cell: a = 8.186 Å, b = 8.214 Å, c = 8.270 Å, α = 90.53 °, β = 90.04 °, γ = 90.27 °
Sr ×1 at 0.5221 0.9906 0.5073; neighbours 10 O at 2.53–3.23 Å
Sr ×1 at 0.9819 0.4911 0.0034; neighbours 10 O at 2.50–3.13 Å
Sr ×1 at 0.5142 0.9985 0.9915; neighbours 8 O at 2.41–3.38 Å
Sr ×1 at 0.0171 0.9981 0.5291; neighbours 11 O at 2.48–3.32 Å
Ca ×1 at 0.9824 0.4944 0.4922; neighbours 7 O at 2.29–3.10 Å
Ca ×1 at 0.4760 0.4975 0.0453; neighbours 8 O at 2.40–3.01 Å
Ca ×1 at 0.0518 0.0015 0.9909; neighbours 7 O at 2.32–3.05 Å
Ca ×1 at 0.4462 0.5022 0.4928; neighbours 7 O at 2.31–3.08 Å
Sm ×1 at 0.7483 0.2458 0.2496; neighbours 6 O at 2.25–2.36 Å
Sm ×1 at 0.2394 0.7543 0.2551; neighbours 6 O at 2.26–2.32 Å
Sm ×1 at 0.7492 0.7390 0.7524; neighbours 6 O at 2.25–2.32 Å
Sm ×1 at 0.2583 0.2567 0.7521; neighbours 6 O at 2.26–2.32 Å
Nb ×1 at 0.2529 0.7467 0.7550; neighbours 6 O at 1.95–2.03 Å
Nb ×1 at 0.7519 0.2539 0.7462; neighbours 6 O at 1.97–2.04 Å
Nb ×1 at 0.2441 0.2492 0.2531; neighbours 6 O at 1.96–2.02 Å
Nb ×1 at 0.7492 0.7472 0.2480; neighbours 6 O at 1.97–2.05 Å
O ×1 at 0.6790 0.9773 0.2345; neighbours 1 Nb at 1.98 Å, 1 Sm at 2.28 Å, 2 Sr at 2.43–2.60 Å
O ×1 at 0.2728 0.0232 0.3222; neighbours 1 Nb at 1.96 Å, 1 Sm at 2.29 Å, 3 Sr at 2.57–3.38 Å
O ×1 at 0.7034 0.0174 0.7623; neighbours 1 Nb at 1.99 Å, 1 Sm at 2.32 Å, 3 Sr at 2.45–3.22 Å
O ×1 at 0.2859 0.9855 0.7050; neighbours 1 Nb at 2.03 Å, 1 Sm at 2.27 Å, 3 Sr at 2.53–3.02 Å, 1 Ca at 3.05 Å
O ×1 at 0.0172 0.2091 0.1897; neighbours 1 Nb at 1.96 Å, 1 Sm at 2.28 Å, 1 Ca at 2.38 Å, 2 Sr at 2.81–3.31 Å
O ×1 at 0.9881 0.1987 0.8023; neighbours 1 Nb at 2.04 Å, 1 Sm at 2.30 Å, 1 Ca at 2.32 Å, 2 Sr at 2.79–2.91 Å
O ×1 at 0.9728 0.8026 0.1793; neighbours 1 Nb at 1.97 Å, 1 Sm at 2.31 Å, 1 Ca at 2.36 Å, 2 Sr at 2.93–3.32 Å
O ×1 at 0.0201 0.8001 0.7885; neighbours 1 Nb at 1.98 Å, 1 Sm at 2.29 Å, 1 Ca at 2.36 Å, 2 Sr at 2.70–3.13 Å
O ×1 at 0.6914 0.2956 0.9749; neighbours 1 Nb at 1.98 Å, 1 Sm at 2.36 Å, 1 Ca at 2.49 Å, 2 Sr at 2.84–2.87 Å
O ×1 at 0.6857 0.7000 0.0163; neighbours 1 Nb at 2.02 Å, 1 Sm at 2.27 Å, 1 Ca at 2.40 Å, 2 Sr at 2.84–2.98 Å
O ×1 at 0.2986 0.2007 0.0206; neighbours 1 Nb at 2.01 Å, 1 Sm at 2.30 Å, 1 Sr at 2.44 Å, 2 Ca at 2.60–2.84 Å
O ×1 at 0.2904 0.8071 0.9869; neighbours 1 Nb at 2.00 Å, 1 Sm at 2.30 Å, 1 Sr at 2.41 Å, 2 Ca at 2.53–3.01 Å
O ×1 at 0.8172 0.5155 0.2684; neighbours 1 Nb at 1.99 Å, 1 Sm at 2.29 Å, 1 Ca at 2.30 Å, 1 Sr at 2.58 Å
O ×1 at 0.2162 0.4861 0.1981; neighbours 1 Nb at 2.02 Å, 1 Sm at 2.26 Å, 3 Ca at 2.48–3.10 Å, 1 Sr at 2.50 Å
O ×1 at 0.8336 0.4800 0.7258; neighbours 1 Nb at 1.98 Å, 1 Sm at 2.25 Å, 1 Ca at 2.29 Å, 1 Sr at 2.60 Å
O ×1 at 0.2455 0.5217 0.8286; neighbours 1 Nb at 1.95 Å, 1 Sm at 2.26 Å, 1 Ca at 2.61 Å, 1 Sr at 2.61 Å
O ×1 at 0.4790 0.3083 0.2834; neighbours 1 Nb at 2.00 Å, 1 Sm at 2.28 Å, 2 Ca at 2.36–2.52 Å, 1 Sr at 3.23 Å
O ×1 at 0.5266 0.2952 0.6730; neighbours 1 Nb at 1.97 Å, 1 Sm at 2.31 Å, 1 Ca at 2.37 Å, 1 Sr at 2.84 Å
O ×1 at 0.5106 0.6890 0.2946; neighbours 1 Nb at 2.05 Å, 1 Sm at 2.31 Å, 2 Ca at 2.31–2.60 Å, 1 Sr at 3.03 Å
O ×1 at 0.4811 0.7194 0.6832; neighbours 1 Nb at 1.97 Å, 1 Sm at 2.27 Å, 1 Ca at 2.38 Å, 1 Sr at 2.69 Å
O ×1 at 0.8126 0.2194 0.5126; neighbours 1 Nb at 2.01 Å, 1 Sm at 2.25 Å, 2 Sr at 2.48–3.02 Å, 1 Ca at 2.65 Å
O ×1 at 0.7981 0.7795 0.4790; neighbours 1 Nb at 1.97 Å, 1 Sm at 2.32 Å, 2 Sr at 2.56–2.86 Å, 1 Ca at 2.79 Å
O ×1 at 0.1983 0.3115 0.4838; neighbours 1 Nb at 2.01 Å, 1 Sm at 2.32 Å, 2 Ca at 2.33–2.56 Å, 1 Sr at 2.99 Å
O ×1 at 0.1909 0.6903 0.5231; neighbours 1 Nb at 2.03 Å, 1 Sm at 2.32 Å, 2 Ca at 2.35–2.62 Å, 1 Sr at 2.91 Å
Volume 139.0 Å³ per formula unit, formation energy -771 kcal/mol

### Li4Co3Cr2Ti3O16
Space group Cm (No. 8), 56 atoms in the conventional cell
Cell: a = 9.775 Å, b = 5.755 Å, c = 9.292 Å, β = 90.06 °
Li ×2 at 0.1698 0.5000 0.1109; neighbours 4 O at 1.88–1.98 Å
Li ×2 at 0.4849 0.5000 0.0081; neighbours 4 O at 1.73–2.05 Å
Li ×2 at 0.4927 0.5000 0.4994; neighbours 4 O at 1.73–1.90 Å
Li ×2 at 0.8373 0.5000 0.6013; neighbours 4 O at 1.88–1.93 Å
Ti ×4 at 0.0851 0.7475 0.7863; neighbours 6 O at 1.92–1.98 Å, 1 Co at 2.78 Å, 1 Ti at 2.85 Å
Ti ×2 at 0.6711 0.5000 0.2845; neighbours 6 O at 1.92–2.01 Å, 2 Co at 2.76 Å
Cr ×2 at 0.1720 0.5000 0.5070; neighbours 6 O at 1.83–2.02 Å
Cr ×2 at 0.8365 0.5000 0.0197; neighbours 6 O at 1.98–2.02 Å
Co ×2 at 0.3294 0.5000 0.7834; neighbours 6 O at 1.89–1.97 Å, 2 Ti at 2.78 Å
Co ×4 at 0.9143 0.7427 0.2892; neighbours 6 O at 1.89–1.98 Å, 1 Ti at 2.76 Å
O ×4 at 0.0822 0.7511 0.4037; neighbours 1 Li at 1.90 Å, 1 Cr at 1.94 Å, 1 Co at 1.96 Å, 1 Ti at 2.01 Å
O ×2 at 0.0224 0.5000 0.6575; neighbours 1 Li at 1.88 Å, 2 Ti at 1.96 Å, 1 Cr at 2.02 Å
O ×2 at 0.1664 0.5000 0.8979; neighbours 1 Co at 1.92 Å, 2 Ti at 1.93 Å, 1 Li at 1.98 Å
O ×2 at 0.4981 0.5000 0.6852; neighbours 1 Li at 1.73 Å, 1 Co at 1.89 Å, 2 Ti at 1.93 Å
O ×2 at 0.4948 0.5000 0.1940; neighbours 1 Li at 1.73 Å, 2 Co at 1.90 Å, 1 Ti at 1.92 Å
O ×4 at 0.2443 0.7183 0.6553; neighbours 1 Co at 1.92 Å, 1 Li at 1.93 Å, 1 Ti at 1.98 Å, 1 Cr at 1.99 Å
O ×2 at 0.6660 0.5000 0.8976; neighbours 2 Ti at 1.95 Å, 1 Cr at 2.01 Å, 1 Li at 2.05 Å
O ×2 at 0.3273 0.5000 0.3966; neighbours 1 Cr at 1.83 Å, 1 Li at 1.88 Å, 2 Co at 1.98 Å
O ×4 at 0.7604 0.7226 0.1603; neighbours 1 Li at 1.88 Å, 1 Co at 1.93 Å, 1 Ti at 1.93 Å, 1 Cr at 1.98 Å
O ×2 at 0.8354 0.5000 0.3973; neighbours 2 Co at 1.89 Å, 1 Li at 1.89 Å, 1 Ti at 1.92 Å
O ×4 at 0.9189 0.7529 0.8962; neighbours 1 Li at 1.88 Å, 1 Ti at 1.92 Å, 1 Co at 1.97 Å, 1 Cr at 2.02 Å
O ×2 at 0.9818 0.5000 0.1697; neighbours 2 Co at 1.90 Å, 1 Li at 1.92 Å, 1 Cr at 1.99 Å
Volume 261.4 Å³ per formula unit, formation energy -1504 kcal/mol

### NaBaNdWO6
Space group F-43m (No. 216), 40 atoms in the conventional cell
Cell: a = 8.418 Å
Ba ×4 at 0.0000 0.0000 0.0000; neighbours 12 O at 2.98 Å
Na ×4 at 0.5000 0.5000 0.5000; neighbours 12 O at 2.98 Å
Nd ×4 at 0.7500 0.7500 0.2500; neighbours 6 O at 2.29 Å
W ×4 at 0.7500 0.2500 0.2500; neighbours 6 O at 1.92 Å
O ×24 at 0.5223 0.2500 0.2500; neighbours 1 W at 1.92 Å, 1 Nd at 2.29 Å, 2 Ba at 2.98 Å, 2 Na at 2.98 Å
Volume 149.1 Å³ per formula unit, formation energy -658 kcal/mol

### Na4SnS4
Space group P-42_1c (No. 114), 18 atoms in the conventional cell
Cell: a = 7.774 Å, c = 6.918 Å
Na ×8 at 0.9086 0.6971 0.5303; neighbours 5 S at 2.78–3.05 Å
Sn ×2 at 0.5000 0.5000 0.5000; neighbours 4 S at 2.39 Å
S ×8 at 0.0945 0.7604 0.1891; neighbours 1 Sn at 2.39 Å, 5 Na at 2.78–3.05 Å
Volume 209.1 Å³ per formula unit, formation energy -242 kcal/mol

### ReClO3
Space group P2_1/c (No. 14), 20 atoms in the conventional cell
Cell: a = 5.549 Å, b = 8.910 Å, c = 8.987 Å, β = 123.41 °
Re ×4 at 0.5778 0.2754 0.2716; neighbours 3 O at 1.70 Å, 1 Cl at 2.23 Å
Cl ×4 at 0.8549 0.4298 0.2334; neighbours 1 Re at 2.23 Å
O ×4 at 0.5779 0.3320 0.4525; neighbours 1 Re at 1.70 Å
O ×4 at 0.7013 0.0960 0.3089; neighbours 1 Re at 1.70 Å
O ×4 at 0.2308 0.2744 0.0928; neighbours 1 Re at 1.70 Å
Volume 92.7 Å³ per formula unit, formation energy -150 kcal/mol


# Relaxed crystal structure (±0.03 eV per atom)

### K2MoO8
Space group R-3c (No. 167), 198 atoms in the conventional cell
Cell: a = 11.488 Å, c = 25.071 Å
K ×12; neighbours 9 O at 2.68–2.74 Å
K ×18; neighbours 14 O at 2.75–3.55 Å
K ×6; neighbours 12 O at 2.70–3.04 Å
Mo ×18; neighbours 8 O at 1.95 Å
O ×36; neighbours 1 O at 1.48 Å, 1 Mo at 1.95 Å, 3 K at 2.70–3.55 Å
O ×36; neighbours 1 O at 1.48 Å, 1 Mo at 1.96 Å, 2 K at 2.74–2.78 Å
O ×36; neighbours 1 O at 1.48 Å, 1 Mo at 1.96 Å, 4 K at 2.72–3.32 Å
O ×36; neighbours 1 O at 1.48 Å, 1 Mo at 1.95 Å, 3 K at 2.68–3.53 Å
Volume 159.2 Å³ per formula unit, formation energy -12.94 eV per formula unit